# Crystal structures (computed, ±0.05 eV per atom)

### Ca7RuN6
Space group P2_1/c (No. 14), 56 atoms in the conventional cell
Cell: a = 6.216 Å, b = 13.271 Å, c = 12.513 Å, β = 119.44 °
Ca ×4 at 0.2645 0.9784 0.0419
Ca ×4 at 0.8022 0.0227 0.5351
Ca ×4 at 0.5920 0.6295 0.2248
Ca ×4 at 0.8621 0.3691 0.7258
Ca ×4 at 0.3996 0.8873 0.2983
Ca ×4 at 0.1834 0.1098 0.7918
Ca ×4 at 0.9439 0.7476 0.9974
Ru ×4 at 0.4361 0.7562 0.0019
N ×4 at 0.3758 0.7940 0.1353
N ×4 at 0.8844 0.1997 0.6338
N ×4 at 0.2649 0.5114 0.1701
N ×4 at 0.0686 0.4870 0.6648
N ×4 at 0.5752 0.6384 0.4578
N ×4 at 0.3754 0.3683 0.9692
Volume 224.7 Å³ per formula unit, formation energy −8.85 eV per formula unit

### Ca3Ru2N4
Space group C2/c (No. 15), 36 atoms in the conventional cell
Cell: a = 10.937 Å, b = 8.535 Å, c = 5.262 Å, β = 90.10 °
Ca ×8 at 0.6145 0.3609 0.0389
Ca ×4 at 0.5000 0.1008 0.7500
Ru ×8 at 0.2872 0.8838 0.5833
N ×8 at 0.6117 0.3281 0.5208
N ×8 at 0.3460 0.9181 0.9316
Volume 122.8 Å³ per formula unit, formation energy −2.85 eV per formula unit

### Ca5Ru2N6
Space group C2/c (No. 15), 52 atoms in the conventional cell
Cell: a = 10.032 Å, b = 6.421 Å, c = 12.538 Å, β = 103.11 °
Ca ×4 at 0.5000 0.8715 0.7500
Ca ×8 at 0.5612 0.2405 0.0007
Ca ×8 at 0.1597 0.8870 0.7203
Ru ×8 at 0.7697 0.0911 0.5574
N ×8 at 0.6399 0.0352 0.6440
N ×8 at 0.2926 0.9710 0.5882
N ×8 at 0.9539 0.0394 0.6267
Volume 196.7 Å³ per formula unit, formation energy −6.65 eV per formula unit

### Ca7N6S
Space group P2_1/c (No. 14), 56 atoms in the conventional cell
Cell: a = 13.226 Å, b = 10.986 Å, c = 6.372 Å, β = 103.28 °
Ca ×4 at 0.0210 0.0881 0.8465
Ca ×4 at 0.5209 0.4742 0.7386
Ca ×4 at 0.3302 0.2606 0.6918
Ca ×4 at 0.8577 0.2755 0.9404
Ca ×4 at 0.1196 0.3561 0.9243
Ca ×4 at 0.5864 0.2128 0.6719
Ca ×4 at 0.2455 0.9834 0.9430
S ×4 at 0.2714 0.9750 0.4494
N ×4 at 0.1868 0.1742 0.8352
N ×4 at 0.6863 0.3678 0.8717
N ×4 at 0.4740 0.1633 0.9269
N ×4 at 0.9467 0.3719 0.7036
N ×4 at 0.3632 0.4930 0.8288
N ×4 at 0.8276 0.0791 0.7248
Volume 225.3 Å³ per formula unit, formation energy −10.73 eV per formula unit


Ca2SbN3
Space group P2_1/c (No. 14), 24 atoms in the conventional cell
Cell: a = 6.092 Å, b = 11.351 Å, c = 5.916 Å, β = 113.70 °
Ca ×4; neighbours 6 N at 2.34–3.02 Å
Ca ×4; neighbours 6 N at 2.42–2.65 Å
Sb ×4; neighbours 4 N at 1.95–2.03 Å
N ×4; neighbours 2 Sb at 2.00–2.03 Å, 4 Ca at 2.45–3.02 Å
N ×4; neighbours 1 Sb at 1.96 Å, 4 Ca at 2.42–2.61 Å
N ×4; neighbours 1 Sb at 1.95 Å, 4 Ca at 2.34–2.65 Å
Volume 93.7 Å³ per formula unit, formation energy -3.16 eV per formula unit

---

Ca3SbN
Space group Pm-3m (No. 221), 5 atoms in the conventional cell
Cell: a = 4.835 Å
Ca ×3; neighbours 2 N at 2.42 Å, 4 Sb at 3.42 Å
Sb ×1; neighbours 12 Ca at 3.42 Å
N ×1; neighbours 6 Ca at 2.42 Å
Volume 113.0 Å³ per formula unit, formation energy -6.07 eV per formula unit
Same arrangement of atoms: RbErO3, KAgCl3, BeAuO3, CuDyO3

---

Ca3Sc2N4
Space group C2/c (No. 15), 36 atoms in the conventional cell
Cell: a = 10.860 Å, b = 8.500 Å, c = 6.073 Å, β = 90.63 °
Ca ×8; neighbours 5 N at 2.49–2.66 Å
Ca ×4; neighbours 6 N at 2.48–2.59 Å
Sc ×8; neighbours 4 N at 2.09–2.19 Å
N ×8; neighbours 2 Sc at 2.11–2.19 Å, 4 Ca at 2.55–2.65 Å
N ×8; neighbours 2 Sc at 2.09 Å, 4 Ca at 2.48–2.66 Å
Volume 140.2 Å³ per formula unit, formation energy -11.37 eV per formula unit

---

Ca3ScN3
Space group P6_3/m (No. 176), 14 atoms in the conventional cell
Cell: a = 7.512 Å, c = 4.999 Å
Ca ×6; neighbours 5 N at 2.43–2.87 Å
Sc ×2; neighbours 3 N at 2.05 Å
N ×6; neighbours 1 Sc at 2.05 Å, 5 Ca at 2.43–2.87 Å
Volume 122.1 Å³ per formula unit, formation energy -6.42 eV per formula unit
Same arrangement of atoms: Ca3CuN3, Sr3InN3, Ca3InN3, Ba3YN3

---

CaSiN2
Space group Cmce (No. 64), 32 atoms in the conventional cell
Cell: a = 5.386 Å, b = 10.889 Å, c = 6.802 Å
Ca ×8; neighbours 8 N at 2.34–2.84 Å
Si ×8; neighbours 4 N at 1.71–1.76 Å, 1 Si at 2.35 Å
N ×8; neighbours 2 Si at 1.75 Å, 4 Ca at 2.34–2.84 Å
N ×8; neighbours 2 Si at 1.71 Å, 4 Ca at 2.61–2.78 Å
Volume 49.9 Å³ per formula unit, formation energy -5.25 eV per formula unit

---

Ca7SiN6
Space group Pbcn (No. 60), 56 atoms in the conventional cell
Cell: a = 10.720 Å, b = 6.149 Å, c = 12.913 Å
Ca ×8; neighbours 5 N at 2.38–2.90 Å
Ca ×8; neighbours 5 N at 2.36–2.92 Å
Ca ×8; neighbours 5 N at 2.34–2.69 Å
Ca ×4; neighbours 4 N at 2.45–2.55 Å
Si ×4; neighbours 4 N at 1.77–1.78 Å
N ×8; neighbours 1 Si at 1.78 Å, 5 Ca at 2.34–2.61 Å
N ×8; neighbours 6 Ca at 2.36–2.46 Å
N ×8; neighbours 1 Si at 1.77 Å, 6 Ca at 2.38–2.92 Å
Volume 212.8 Å³ per formula unit, formation energy -14.79 eV per formula unit

---

CaSiN2
Space group Pbca (No. 61), 64 atoms in the conventional cell
Cell: a = 5.109 Å, b = 10.173 Å, c = 14.783 Å
Ca ×8; neighbours 8 N at 2.42–3.10 Å
Ca ×8; neighbours 6 N at 2.40–3.00 Å
Si ×8; neighbours 4 N at 1.73–1.75 Å
Si ×8; neighbours 4 N at 1.74–1.76 Å
N ×8; neighbours 2 Si at 1.75–1.76 Å, 4 Ca at 2.40–3.00 Å
N ×8; neighbours 2 Si at 1.74 Å, 4 Ca at 2.40–3.07 Å
N ×8; neighbours 2 Si at 1.75 Å, 3 Ca at 2.46–2.78 Å
N ×8; neighbours 2 Si at 1.73 Å, 3 Ca at 2.42–3.10 Å
Volume 48.0 Å³ per formula unit, formation energy -5.48 eV per formula unit

---

Ca16Si17N34
Space group F-43m (No. 216), 268 atoms in the conventional cell
Cell: a = 14.951 Å
Ca ×24; neighbours 6 N at 2.50–2.57 Å
Ca ×24; neighbours 8 N at 2.61–2.69 Å
Ca ×16; neighbours 6 N at 2.27–2.69 Å, 1 Si at 2.64 Å
Si ×4; neighbours 4 N at 1.77 Å
Si ×16; neighbours 4 N at 1.72–1.76 Å
Si ×16; neighbours 4 N at 1.72–1.80 Å, 1 Ca at 2.64 Å
Si ×16; neighbours 4 N at 1.68–1.75 Å
Si ×16; neighbours 4 N at 1.71–1.89 Å
N ×16; neighbours 2 Si at 1.72–1.77 Å, 3 Ca at 2.57 Å
N ×48; neighbours 2 Si at 1.72–1.76 Å, 4 Ca at 2.52–2.69 Å
N ×4; neighbours 4 Si at 1.80 Å
N ×4; neighbours 4 Si at 1.89 Å
N ×48; neighbours 2 Si at 1.71–1.75 Å, 3 Ca at 2.50–2.61 Å
N ×16; neighbours 1 Si at 1.68 Å, 3 Ca at 2.27 Å
Volume 835.6 Å³ per formula unit, formation energy -87.76 eV per formula unit